## Relaxed crystal structures (computed, ±0.05 eV per atom)

### Ag3CN3SO6
Space group P-1 (No. 2), 28 atoms in the conventional cell
Cell: a = 6.424 Å, b = 7.713 Å, c = 7.939 Å, α = 103.92 °, β = 94.13 °, γ = 91.26 °
Ag ×2 at 0.4558 0.2677 0.1296
Ag ×1 at 0.0000 0.0000 0.5000
Ag ×2 at 0.0325 0.6430 0.8203
Ag ×1 at 0.5000 0.0000 0.5000
C ×2 at 0.2758 0.6094 0.4389
S ×2 at 0.7284 0.2197 0.3878
N ×2 at 0.6825 0.6813 0.2208
N ×2 at 0.7239 0.5103 0.6834
N ×2 at 0.8294 0.0590 0.8681
O ×2 at 0.7570 0.0305 0.0014
O ×2 at 0.2808 0.4470 0.9044
O ×2 at 0.9269 0.2010 0.8726
O ×2 at 0.1972 0.0611 0.2722
O ×2 at 0.5641 0.7994 0.1901
O ×2 at 0.7607 0.6906 0.3701
Volume 190.2 Å³ per formula unit, formation energy -1.93 eV per formula unit

---

### Tl2Ni4P4O15
Space group C2/c (No. 15), 200 atoms in the conventional cell
Cell: a = 10.327 Å, b = 13.760 Å, c = 18.076 Å, β = 103.04 °
Tl ×8 at 0.8494 0.2604 0.3002
Tl ×8 at 0.9498 0.4012 0.0526
Ni ×8 at 0.0914 0.8221 0.0677
Ni ×8 at 0.4057 0.4446 0.9329
Ni ×4 at 0.0000 0.5410 0.2500
Ni ×4 at 0.0000 0.8265 0.2500
Ni ×4 at 0.7500 0.2500 0.5000
Ni ×4 at 0.0000 0.0459 0.2500
P ×8 at 0.1072 0.3365 0.8793
P ×8 at 0.6622 0.4401 0.4022
P ×8 at 0.3362 0.6495 0.0979
P ×8 at 0.7185 0.4413 0.1790
O ×8 at 0.7661 0.3645 0.4288
O ×8 at 0.0564 0.7260 0.4385
O ×8 at 0.1468 0.5560 0.7668
O ×8 at 0.8981 0.8494 0.6818
O ×8 at 0.0283 0.5696 0.3603
O ×8 at 0.8930 0.7179 0.1941
O ×8 at 0.2265 0.7194 0.0706
O ×8 at 0.3975 0.5628 0.6824
O ×8 at 0.1433 0.8457 0.1871
O ×8 at 0.0513 0.0601 0.9483
O ×8 at 0.2551 0.3519 0.9209
O ×8 at 0.9437 0.1556 0.0507
O ×8 at 0.7329 0.4569 0.9210
O ×8 at 0.6352 0.5339 0.1832
O ×8 at 0.7235 0.5617 0.5926
Volume 312.8 Å³ per formula unit, formation energy -50.47 eV per formula unit

---

### Na7Al4P9O32
Space group P-42_1c (No. 114), 104 atoms in the conventional cell
Cell: a = 13.986 Å, c = 6.149 Å
Na ×8 at 0.9260 0.2585 0.0918
Na ×4 at 0.0000 0.5000 0.3182
Na ×2 at 0.0000 0.0000 0.0000
Al ×8 at 0.8214 0.1220 0.6390
P ×8 at 0.1282 0.2414 0.8488
P ×8 at 0.9629 0.3007 0.6019
P ×2 at 0.0000 0.0000 0.5000
O ×8 at 0.9254 0.3997 0.5637
O ×8 at 0.0453 0.3163 0.7845
O ×8 at 0.8917 0.2343 0.7095
O ×8 at 0.0120 0.2582 0.4055
O ×8 at 0.2149 0.3010 0.8800
O ×8 at 0.0948 0.1936 0.0565
O ×8 at 0.1362 0.1671 0.6708
O ×8 at 0.9305 0.0505 0.6537
Volume 601.5 Å³ per formula unit, formation energy -144.62 eV per formula unit

---

### CoCu2Fe3P6O24
Space group P1 (No. 1), 36 atoms in the conventional cell
Cell: a = 8.213 Å, b = 8.231 Å, c = 8.432 Å, α = 92.24 °, β = 117.93 °, γ = 118.50 °
Fe ×1 at 0.7105 0.6420 0.3527
Fe ×1 at 0.2861 0.8580 0.1471
Fe ×1 at 0.2891 0.3596 0.6442
Co ×1 at 0.7166 0.1406 0.8583
Cu ×1 at 0.9974 0.9966 0.9919
Cu ×1 at 0.0018 0.5003 0.5024
P ×1 at 0.4890 0.2478 0.0356
P ×1 at 0.2165 0.9504 0.4725
P ×1 at 0.7895 0.5390 0.7477
P ×1 at 0.1971 0.4522 0.2432
P ×1 at 0.7852 0.0558 0.5363
P ×1 at 0.5162 0.7569 0.9622
O ×1 at 0.1819 0.1057 0.5179
O ×1 at 0.5631 0.5006 0.6684
O ×1 at 0.3865 0.3198 0.8837
O ×1 at 0.2992 0.0831 0.0451
O ×1 at 0.6200 0.1765 0.0015
O ×1 at 0.6723 0.4044 0.2313
O ×1 at 0.1880 0.9461 0.2794
O ×1 at 0.0353 0.7453 0.4476
O ×1 at 0.1720 0.6105 0.1771
O ×1 at 0.8360 0.5511 0.5899
O ×1 at 0.0201 0.2505 0.0729
O ×1 at 0.5700 0.0227 0.3838
O ×1 at 0.4343 0.9830 0.6337
O ×1 at 0.9606 0.7386 0.9136
O ×1 at 0.1558 0.4354 0.4037
O ×1 at 0.8119 0.3781 0.8186
O ×1 at 0.9724 0.2580 0.5652
O ×1 at 0.8167 0.0666 0.7355
O ×1 at 0.3360 0.5967 0.7677
O ×1 at 0.4025 0.8310 0.0091
O ×1 at 0.6999 0.9220 0.9395
O ×1 at 0.6441 0.7004 0.1184
O ×1 at 0.4176 0.4850 0.3026
O ×1 at 0.8089 0.8896 0.4996
Volume 416.5 Å³ per formula unit, formation energy -69.19 eV per formula unit

---

### LiTm2Rh
Space group Fm-3m (No. 225), 16 atoms in the conventional cell
Cell: a = 6.832 Å
Li ×4 at 0.5000 0.5000 0.5000
Tm ×8 at 0.7500 0.2500 0.7500
Rh ×4 at 0.0000 0.0000 0.0000
Volume 79.7 Å³ per formula unit, formation energy -1.93 eV per formula unit

---

### KMg6Ni
Space group P4/mmm (No. 123), 8 atoms in the conventional cell
Cell: a = 7.781 Å, c = 3.139 Å
K ×1 at 0.5000 0.5000 0.5000
Mg ×2 at 0.0000 0.5000 0.5000
Mg ×4 at 0.1925 0.1925 0.0000
Ni ×1 at 0.0000 0.0000 0.5000
Volume 190.1 Å³ per formula unit, formation energy 0.40 eV per formula unit

---

## Crystal structures of AgC (±0.3 kcal/mol)

a) Imm2, 28.2 Å³ per formula unit, energy above the lowest 0.0 kcal/mol
   Ag: 6 C at 2.32–2.62 Å, 8 Ag at 2.74–3.57 Å
   C: 1 C at 1.27 Å, 6 Ag at 2.32–2.62 Å

b) Fm-3m, 24.5 Å³ per formula unit, energy above the lowest 63.0 kcal/mol
   Ag: 6 C at 2.31 Å, 12 Ag at 3.26 Å
   C: 6 Ag at 2.31 Å

c) F-43m, 29.3 Å³ per formula unit, energy above the lowest 69.6 kcal/mol
   Ag: 4 C at 2.12 Å, 12 Ag at 3.46 Å
   C: 4 Ag at 2.12 Å

---

## Relaxed crystal structures (±0.05 eV/atom)

### AgC2N3
Space group P3_121 (No. 152), 18 atoms in the conventional cell
Cell: a = 3.508 Å, c = 24.112 Å
Ag ×3 at 0.0000 0.2320 0.6667
C ×6 at 0.0994 0.7186 0.2561
N ×6 at 0.4222 0.4729 0.5446
N ×3 at 0.3399 0.0000 0.8333
Volume 85.6 Å³ per formula unit, formation energy 1.091 eV/atom

### AgC4N3
Space group Ima2 (No. 46), 32 atoms in the conventional cell
Cell: a = 8.135 Å, b = 9.505 Å, c = 6.321 Å
Ag ×4 at 0.2500 0.6426 0.5305
C ×8 at 0.1001 0.3429 0.8014
C ×4 at 0.7500 0.5483 0.0884
C ×4 at 0.7500 0.6226 0.8968
N ×8 at 0.9737 0.1842 0.2261
N ×4 at 0.2500 0.5128 0.2473
Volume 122.2 Å³ per formula unit, formation energy 0.530 eV/atom

### AgC2N3
Space group Pnma (No. 62), 24 atoms in the conventional cell
Cell: a = 17.505 Å, b = 2.686 Å, c = 6.894 Å
Ag ×4 at 0.1815 0.2500 0.3857
C ×4 at 0.4792 0.2500 0.9875
C ×4 at 0.4048 0.2500 0.9460
N ×4 at 0.8807 0.2500 0.0286
N ×4 at 0.2434 0.2500 0.7335
N ×4 at 0.4373 0.2500 0.4029
Volume 81.0 Å³ per formula unit, formation energy 1.346 eV/atom

---

### Cs5Ag4C8N8I
Space group I-43d (No. 220), 312 atoms in the conventional cell
Cell: a = 19.940 Å
Cs ×48 at 0.8201 0.6860 0.6177; neighbours 6 N at 3.14–3.60 Å, 1 I at 3.81 Å
Cs ×12 at 0.2500 0.6250 0.5000; neighbours 8 N at 3.19–3.24 Å
Ag ×48 at 0.9669 0.4614 0.1696; neighbours 2 C at 2.05 Å, 1 I at 3.62 Å
C ×48 at 0.8002 0.2133 0.3675; neighbours 1 N at 1.17 Å, 1 Ag at 2.05 Å
C ×48 at 0.5459 0.6306 0.7141; neighbours 1 N at 1.17 Å, 1 Ag at 2.05 Å
I ×12 at 0.8750 0.0000 0.2500; neighbours 4 Ag at 3.62 Å, 4 Cs at 3.81 Å
N ×48 at 0.1833 0.7623 0.4448; neighbours 1 C at 1.17 Å, 4 Cs at 3.17–3.60 Å
N ×48 at 0.3999 0.5872 0.5412; neighbours 1 C at 1.17 Å, 4 Cs at 3.14–3.55 Å
Volume 660.6 Å³ per formula unit, formation energy -0.196 eV/atom

### CsAgZnC4N4S4
Space group P2_1/c (No. 14), 60 atoms in the conventional cell
Cell: a = 8.834 Å, b = 16.559 Å, c = 11.570 Å, β = 129.65 °
Cs ×4 at 0.2315 0.1220 0.3871; neighbours 4 N at 3.35–4.04 Å, 7 S at 3.50–4.27 Å
Zn ×4 at 0.1929 0.4451 0.4136; neighbours 4 N at 1.95–1.98 Å
Ag ×4 at 0.7507 0.2586 0.9318; neighbours 5 S at 2.57–3.12 Å
C ×4 at 0.8261 0.8140 0.2876; neighbours 1 N at 1.17 Å, 1 S at 1.64 Å
C ×4 at 0.4949 0.5806 0.2416; neighbours 1 N at 1.17 Å, 1 S at 1.64 Å
C ×4 at 0.7447 0.3787 0.6383; neighbours 1 N at 1.17 Å, 1 S at 1.63 Å
C ×4 at 0.7808 0.4102 0.3151; neighbours 1 N at 1.17 Å, 1 S at 1.63 Å
S ×4 at 0.8633 0.7528 0.9078; neighbours 1 C at 1.64 Å, 1 Ag at 2.65 Å, 2 Cs at 3.61–3.68 Å
S ×4 at 0.6786 0.0911 0.4404; neighbours 1 C at 1.64 Å, 1 Ag at 2.59 Å, 2 Cs at 3.62–3.88 Å
S ×4 at 0.4155 0.6287 0.7213; neighbours 1 C at 1.63 Å, 1 Ag at 2.57 Å, 1 Cs at 3.50 Å
S ×4 at 0.2794 0.7825 0.8496; neighbours 1 C at 1.63 Å, 2 Ag at 2.79–3.12 Å, 2 Cs at 3.82–4.27 Å
N ×4 at 0.0794 0.9394 0.1590; neighbours 1 C at 1.17 Å, 1 Zn at 1.98 Å, 1 Cs at 3.66 Å
N ×4 at 0.3787 0.4265 0.6294; neighbours 1 C at 1.17 Å, 1 Zn at 1.95 Å, 1 Cs at 4.02 Å
N ×4 at 0.7710 0.4480 0.6360; neighbours 1 C at 1.17 Å, 1 Zn at 1.95 Å, 1 Cs at 3.35 Å
N ×4 at 0.2031 0.1396 0.8008; neighbours 1 C at 1.17 Å, 1 Zn at 1.96 Å, 1 Cs at 4.04 Å
Volume 325.8 Å³ per formula unit, formation energy -0.104 eV/atom

### KAg2CuC4N4
Space group P2/c (No. 13), 24 atoms in the conventional cell
Cell: a = 8.190 Å, b = 7.016 Å, c = 7.382 Å, β = 101.62 °
K ×2 at 0.0000 0.7536 0.7500; neighbours 8 N at 3.00–3.06 Å
Cu ×2 at 0.0000 0.7429 0.2500; neighbours 4 N at 1.99 Å
Ag ×2 at 0.5000 0.0000 0.5000; neighbours 2 C at 2.06 Å, 2 Ag at 3.57 Å
Ag ×2 at 0.5000 0.5648 0.7500; neighbours 2 C at 2.06 Å, 2 Ag at 3.57 Å
C ×4 at 0.7174 0.9277 0.4173; neighbours 1 N at 1.17 Å, 1 Ag at 2.06 Å
C ×4 at 0.7161 0.5781 0.9476; neighbours 1 N at 1.17 Å, 1 Ag at 2.06 Å
N ×4 at 0.8396 0.8858 0.3691; neighbours 1 C at 1.17 Å, 1 Cu at 1.99 Å, 2 K at 3.00–3.06 Å
N ×4 at 0.8380 0.6014 0.0578; neighbours 1 C at 1.17 Å, 1 Cu at 2.00 Å, 2 K at 3.04 Å
Volume 207.7 Å³ per formula unit, formation energy 0.165 eV/atom

### AgCuC3N7S3
Space group P-1 (No. 2), 30 atoms in the conventional cell
Cell: a = 3.838 Å, b = 10.041 Å, c = 15.795 Å, α = 72.84 °, β = 89.63 °, γ = 88.17 °
Cu ×2 at 0.9566 0.5724 0.7956; neighbours 4 N at 1.88–2.09 Å
Ag ×2 at 0.4324 0.1469 0.7413; neighbours 4 S at 2.50–2.71 Å
C ×2 at 0.9112 0.7292 0.1225; neighbours 1 N at 1.18 Å, 1 S at 1.63 Å
C ×2 at 0.9315 0.8878 0.7174; neighbours 1 N at 1.17 Å, 1 S at 1.64 Å
C ×2 at 0.5559 0.5117 0.3020; neighbours 1 N at 1.20 Å, 1 S at 1.60 Å
S ×2 at 0.7684 0.8897 0.1031; neighbours 1 C at 1.63 Å, 1 Ag at 2.50 Å
S ×2 at 0.9137 0.0534 0.6608; neighbours 1 C at 1.64 Å, 2 Ag at 2.54–2.71 Å
S ×2 at 0.5937 0.5969 0.3722; neighbours 1 C at 1.60 Å, 1 Ag at 2.67 Å
N ×2 at 0.3890 0.7571 0.9416; neighbours 1 N at 1.10 Å
N ×2 at 0.4478 0.3318 0.0638; neighbours 1 N at 1.10 Å
N ×2 at 0.9473 0.7691 0.7559; neighbours 1 C at 1.17 Å, 1 Cu at 1.89 Å
N ×2 at 0.5357 0.4460 0.2499; neighbours 1 C at 1.20 Å, 2 Cu at 2.06–2.09 Å
N ×2 at 0.6413 0.7660 0.5271; neighbours 1 N at 1.10 Å
N ×2 at 0.5342 0.1783 0.4390; neighbours 1 N at 1.10 Å
N ×2 at 0.9852 0.3860 0.8674; neighbours 1 C at 1.18 Å, 1 Cu at 1.88 Å
Volume 290.7 Å³ per formula unit, formation energy 0.225 eV/atom

### AgH8C4N8F
Space group P-1 (No. 2), 44 atoms in the conventional cell
Cell: a = 6.111 Å, b = 7.540 Å, c = 9.610 Å, α = 93.68 °, β = 96.67 °, γ = 97.86 °
Ag ×2 at 0.1334 0.3586 0.9224; neighbours 3 N at 2.11–2.75 Å
H ×2 at 0.0406 0.2742 0.5587; neighbours 1 N at 1.03 Å
H ×2 at 0.1090 0.4941 0.6242; neighbours 1 N at 1.01 Å
H ×2 at 0.2107 0.8566 0.6179; neighbours 1 N at 1.02 Å
H ×2 at 0.0806 0.0036 0.3012; neighbours 1 N at 1.03 Å
H ×2 at 0.1035 0.9981 0.1208; neighbours 1 N at 1.01 Å
H ×2 at 0.3710 0.7421 0.7339; neighbours 1 N at 1.01 Å
H ×2 at 0.3209 0.1055 0.5296; neighbours 1 N at 1.02 Å
H ×2 at 0.4044 0.8129 0.4048; neighbours 1 N at 1.02 Å
C ×2 at 0.1414 0.8706 0.8222; neighbours 3 N at 1.33–1.36 Å
C ×2 at 0.3905 0.7817 0.9873; neighbours 2 N at 1.17–1.30 Å
C ×2 at 0.3025 0.5204 0.2535; neighbours 2 N at 1.17–1.29 Å
C ×2 at 0.3697 0.3630 0.6163; neighbours 3 N at 1.32–1.35 Å
N ×2 at 0.1984 0.8364 0.9574; neighbours 2 C at 1.30–1.36 Å, 1 Ag at 2.75 Å
N ×2 at 0.2514 0.8222 0.7180; neighbours 2 H at 1.01 Å, 1 C at 1.33 Å
N ×2 at 0.1590 0.3862 0.5766; neighbours 2 H at 1.01–1.03 Å, 1 C at 1.34 Å
N ×2 at 0.0340 0.0451 0.2039; neighbours 2 H at 1.01 Å, 1 C at 1.33 Å
N ×2 at 0.1281 0.5309 0.1922; neighbours 1 C at 1.17 Å, 1 Ag at 2.13 Å
N ×2 at 0.4389 0.2653 0.9774; neighbours 1 C at 1.17 Å, 1 Ag at 2.11 Å
N ×2 at 0.5055 0.5053 0.6861; neighbours 2 C at 1.29–1.35 Å
N ×2 at 0.4322 0.2058 0.5852; neighbours 2 H at 1.02 Å, 1 C at 1.32 Å
F ×2 at 0.1704 0.9031 0.4461
Volume 217.1 Å³ per formula unit, formation energy -0.160 eV/atom

### AgH2C2SbN2F6
Space group Pnnm (No. 58), 28 atoms in the conventional cell
Cell: a = 5.352 Å, b = 12.138 Å, c = 6.601 Å
Ag ×2 at 0.5000 0.0000 0.5000; neighbours 2 N at 2.12 Å
Sb ×2 at 0.0000 0.0000 0.0000; neighbours 6 F at 1.88 Å
H ×4 at 0.0083 0.7165 0.5000; neighbours 1 C at 1.08 Å
C ×4 at 0.1420 0.7827 0.5000; neighbours 1 H at 1.08 Å, 1 N at 1.15 Å
N ×4 at 0.2850 0.8530 0.5000; neighbours 1 C at 1.15 Å, 1 Ag at 2.12 Å
F ×4 at 0.2457 0.8891 0.0000; neighbours 1 Sb at 1.88 Å
F ×8 at 0.1784 0.0771 0.8000; neighbours 1 Sb at 1.88 Å
Volume 214.4 Å³ per formula unit, formation energy -1.168 eV/atom

---

## Relaxed crystal structures (±0.03 eV/atom)

AgCaO2
Space group Cmmm (No. 65), 16 atoms in the conventional cell
Cell: a = 6.714 Å, b = 9.538 Å, c = 3.278 Å
Ca ×4 at 0.2500 0.2500 0.5000
Ag ×2 at 0.5000 0.0000 0.0000
Ag ×2 at 0.0000 0.0000 0.0000
O ×4 at 0.5000 0.7216 0.0000
O ×4 at 0.7020 0.0000 0.5000
Volume 52.5 Å³ per formula unit, formation energy -1.695 eV/atom

---

Ag2CaO4
Space group I4_1/amd (No. 141), 28 atoms in the conventional cell, origin choice 2
Cell: a = 5.894 Å, c = 12.006 Å
Ca ×4 at 0.5000 0.7500 0.8750
Ag ×8 at 0.7500 0.7500 0.2500
O ×16 at 0.5000 0.5225 0.2563
Volume 104.3 Å³ per formula unit, formation energy -0.875 eV/atom

---

Ag2CaO4
Space group C2/m (No. 12), 28 atoms in the conventional cell
Cell: a = 10.179 Å, b = 6.954 Å, c = 7.278 Å, β = 128.01 °
Ca ×2 at 0.0000 0.5000 0.0000
Ca ×2 at 0.0000 0.5000 0.5000
Ag ×4 at 0.4698 0.5000 0.7423
Ag ×4 at 0.7500 0.7500 0.0000
O ×8 at 0.9972 0.7136 0.2383
O ×4 at 0.2107 0.0000 0.8219
O ×4 at 0.2143 0.0000 0.2436
Volume 101.5 Å³ per formula unit, formation energy -0.808 eV/atom

---

Ag2CaO4
Space group P1 (No. 1), 14 atoms in the conventional cell
Cell: a = 6.157 Å, b = 6.317 Å, c = 6.349 Å, α = 118.42 °, β = 109.28 °, γ = 96.57 °
Ca ×1 at 0.9304 0.9151 0.9870
Ca ×1 at 0.3837 0.1265 0.7444
Ag ×1 at 0.8075 0.3441 0.4954
Ag ×1 at 0.3661 0.6235 0.2438
Ag ×1 at 0.3828 0.6229 0.7448
Ag ×1 at 0.8748 0.6328 0.2674
O ×1 at 0.1863 0.4290 0.8381
O ×1 at 0.5744 0.4041 0.2085
O ×1 at 0.6404 0.4318 0.7407
O ×1 at 0.7304 0.8938 0.2470
O ×1 at 0.9871 0.3385 0.2751
O ×1 at 0.1654 0.8320 0.7742
O ×1 at 0.1614 0.8420 0.2922
O ×1 at 0.5593 0.8139 0.6414
Volume 96.9 Å³ per formula unit, formation energy -0.822 eV/atom